## Crystal structures (computed, from a machine-learned potential, ±5 kJ/mol per atom)

CdRe2H8C2N4O10
Space group P2_1/c (No. 14), 108 atoms in the conventional cell
Cell: a = 14.959 Å, b = 10.164 Å, c = 8.454 Å, β = 93.40 °
Cd ×4 at 0.2535 0.4288 0.6231; neighbours 6 O at 2.19–2.33 Å
Re ×4 at 0.1520 0.0935 0.5318; neighbours 4 O at 1.71–1.74 Å
Re ×4 at 0.4158 0.3133 0.3074; neighbours 4 O at 1.71–1.75 Å
H ×4 at 0.4073 0.6546 0.0041; neighbours 1 N at 1.01 Å
H ×4 at 0.3798 0.5144 0.8965; neighbours 1 N at 1.01 Å
H ×4 at 0.3538 0.8551 0.9246; neighbours 1 N at 1.01 Å
H ×4 at 0.2849 0.8682 0.7520; neighbours 1 N at 1.01 Å
H ×4 at 0.9796 0.6509 0.3321; neighbours 1 N at 1.01 Å
H ×4 at 0.0071 0.4933 0.2726; neighbours 1 N at 1.01 Å
H ×4 at 0.0706 0.7585 0.5140; neighbours 1 N at 1.01 Å
H ×4 at 0.1682 0.6865 0.5929; neighbours 1 N at 1.01 Å
C ×4 at 0.3249 0.6834 0.8081; neighbours 1 O at 1.27 Å, 2 N at 1.33 Å
C ×4 at 0.0939 0.5721 0.4386; neighbours 1 O at 1.26 Å, 2 N at 1.34 Å
N ×4 at 0.3678 0.6100 0.9193; neighbours 2 H at 1.01 Å, 1 C at 1.33 Å
N ×4 at 0.3258 0.8140 0.8253; neighbours 2 H at 1.01 Å, 1 C at 1.34 Å
N ×4 at 0.0233 0.5756 0.3339; neighbours 2 H at 1.01 Å, 1 C at 1.34 Å
N ×4 at 0.1079 0.6768 0.5334; neighbours 2 H at 1.01 Å, 1 C at 1.34 Å
O ×4 at 0.2295 0.2071 0.6096; neighbours 1 Re at 1.74 Å, 1 Cd at 2.28 Å
O ×4 at 0.1554 0.0902 0.3264; neighbours 1 Re at 1.74 Å, 1 Cd at 2.33 Å
O ×4 at 0.0454 0.1366 0.5809; neighbours 1 Re at 1.73 Å
O ×4 at 0.1789 0.9407 0.6055; neighbours 1 Re at 1.71 Å
O ×4 at 0.3463 0.4074 0.4208; neighbours 1 Re at 1.74 Å, 1 Cd at 2.28 Å
O ×4 at 0.3737 0.1540 0.2779; neighbours 1 Re at 1.75 Å, 1 Cd at 2.32 Å
O ×4 at 0.5207 0.3060 0.4016; neighbours 1 Re at 1.72 Å
O ×4 at 0.4251 0.3883 0.1279; neighbours 1 Re at 1.71 Å
O ×4 at 0.2830 0.6333 0.6879; neighbours 1 C at 1.27 Å, 1 Cd at 2.19 Å
O ×4 at 0.1438 0.4718 0.4459; neighbours 1 C at 1.26 Å, 1 Cd at 2.20 Å
Volume 320.8 Å³ per formula unit, formation energy -2507 kJ/mol

---

CdRe2H16C4N8S4O8
Space group P2_1/c (No. 14), 86 atoms in the conventional cell
Cell: a = 6.893 Å, b = 13.493 Å, c = 11.409 Å, β = 106.75 °
Cd ×2 at 0.0000 0.5000 0.0000; neighbours 2 O at 2.38 Å, 4 S at 2.64–2.69 Å
Re ×4 at 0.4143 0.4779 0.3119; neighbours 4 O at 1.72–1.75 Å
H ×4 at 0.2519 0.3213 0.1142; neighbours 1 N at 1.01 Å
H ×4 at 0.2707 0.1934 0.1421; neighbours 1 N at 1.01 Å
H ×4 at 0.1159 0.0856 0.9945; neighbours 1 N at 1.01 Å
H ×4 at 0.9561 0.1269 0.8558; neighbours 1 N at 1.01 Å
H ×4 at 0.4675 0.4201 0.9268; neighbours 1 N at 1.01 Å
H ×4 at 0.4470 0.2924 0.9016; neighbours 1 N at 1.01 Å
H ×4 at 0.6514 0.1848 0.0367; neighbours 1 N at 1.01 Å
H ×4 at 0.8257 0.2306 0.1685; neighbours 1 N at 1.01 Å
C ×4 at 0.0848 0.2349 0.9771; neighbours 2 N at 1.33 Å, 1 S at 1.72 Å
C ×4 at 0.6649 0.3350 0.0538; neighbours 2 N at 1.32 Å, 1 S at 1.73 Å
S ×4 at 0.9907 0.3297 0.8766; neighbours 1 C at 1.72 Å, 1 Cd at 2.69 Å
S ×4 at 0.7867 0.4335 0.1419; neighbours 1 C at 1.73 Å, 1 Cd at 2.64 Å
N ×4 at 0.2051 0.2515 0.0894; neighbours 2 H at 1.01 Å, 1 C at 1.33 Å
N ×4 at 0.0393 0.1417 0.9427; neighbours 2 H at 1.01 Å, 1 C at 1.33 Å
N ×4 at 0.5184 0.3507 0.9513; neighbours 2 H at 1.01 Å, 1 C at 1.32 Å
N ×4 at 0.7158 0.2431 0.0895; neighbours 2 H at 1.01 Å, 1 C at 1.32 Å
O ×4 at 0.3069 0.4628 0.1543; neighbours 1 Re at 1.75 Å, 1 Cd at 2.38 Å
O ×4 at 0.6236 0.5548 0.3434; neighbours 1 Re at 1.73 Å
O ×4 at 0.2381 0.5306 0.3730; neighbours 1 Re at 1.72 Å
O ×4 at 0.4783 0.3623 0.3770; neighbours 1 Re at 1.73 Å
Volume 508.1 Å³ per formula unit, formation energy -2361 kJ/mol

---

CdH20C4N2S4O12
Space group P-1 (No. 2), 43 atoms in the conventional cell
Cell: a = 7.564 Å, b = 8.023 Å, c = 8.316 Å, α = 70.55 °, β = 74.57 °, γ = 63.57 °
Cd ×1 at 0.5000 0.0000 0.5000; neighbours 6 O at 2.25–2.30 Å
H ×2 at 0.8244 0.1592 0.9446; neighbours 1 C at 1.09 Å
H ×2 at 0.9897 0.4779 0.8148; neighbours 1 C at 1.09 Å
H ×2 at 0.8602 0.9344 0.9109; neighbours 1 C at 1.09 Å
H ×2 at 0.6328 0.0669 0.0270; neighbours 1 C at 1.09 Å
H ×2 at 0.1940 0.2857 0.7363; neighbours 1 C at 1.09 Å
H ×2 at 0.1392 0.5304 0.6131; neighbours 1 C at 1.09 Å
H ×2 at 0.2099 0.8769 0.7207; neighbours 1 O at 0.97 Å
H ×2 at 0.5999 0.6013 0.6768; neighbours 1 O at 0.98 Å
H ×2 at 0.3362 0.3018 0.2281; neighbours 1 O at 0.97 Å
H ×2 at 0.0800 0.0793 0.6197; neighbours 1 O at 0.97 Å
C ×2 at 0.7539 0.0771 0.9241; neighbours 3 H at 1.09 Å, 1 S at 1.75 Å
C ×2 at 0.1378 0.4346 0.7411; neighbours 3 H at 1.09 Å, 1 S at 1.75 Å
S ×2 at 0.6545 0.1993 0.7296; neighbours 2 O at 1.44–1.46 Å, 1 N at 1.59 Å, 1 C at 1.75 Å
S ×2 at 0.2914 0.4553 0.8522; neighbours 2 O at 1.45 Å, 1 N at 1.60 Å, 1 C at 1.75 Å
N ×2 at 0.5070 0.4120 0.7400; neighbours 2 S at 1.59 Å
O ×2 at 0.1842 0.7861 0.4062; neighbours 1 S at 1.44 Å
O ×2 at 0.5500 0.0921 0.7127; neighbours 1 S at 1.46 Å, 1 Cd at 2.30 Å
O ×2 at 0.3489 0.2997 0.3424; neighbours 2 H at 0.97 Å, 1 Cd at 2.25 Å
O ×2 at 0.2958 0.3181 0.0184; neighbours 1 S at 1.45 Å
O ×2 at 0.2144 0.6536 0.8588; neighbours 1 S at 1.45 Å
O ×2 at 0.7931 0.9944 0.3358; neighbours 2 H at 0.97 Å, 1 Cd at 2.26 Å
Volume 422.0 Å³ per formula unit, formation energy -3079 kJ/mol

---

CdH16C4N10S4O6
Space group P2_1/c (No. 14), 164 atoms in the conventional cell
Cell: a = 12.573 Å, b = 9.148 Å, c = 15.563 Å, β = 90.35 °
Cd ×4 at 0.2498 0.5332 0.4502; neighbours 4 S at 2.52–2.59 Å
H ×4 at 0.2260 0.1575 0.2843; neighbours 1 N at 1.02 Å
H ×4 at 0.2907 0.3244 0.2698; neighbours 1 N at 1.02 Å
H ×4 at 0.0472 0.1489 0.3097; neighbours 1 N at 1.02 Å
H ×4 at 0.9815 0.3110 0.3372; neighbours 1 N at 1.01 Å
H ×4 at 0.3853 0.4766 0.7157; neighbours 1 N at 1.02 Å
H ×4 at 0.3147 0.4185 0.6240; neighbours 1 N at 1.01 Å
H ×4 at 0.3501 0.7029 0.7754; neighbours 1 N at 1.01 Å
H ×4 at 0.2658 0.8220 0.7215; neighbours 1 N at 1.01 Å
H ×4 at 0.4933 0.7989 0.6161; neighbours 1 N at 1.02 Å
H ×4 at 0.5076 0.6225 0.5737; neighbours 1 N at 1.01 Å
H ×4 at 0.3924 0.9653 0.5399; neighbours 1 N at 1.02 Å
H ×4 at 0.3526 0.9265 0.4341; neighbours 1 N at 1.01 Å
H ×4 at 0.0627 0.0516 0.5928; neighbours 1 N at 1.02 Å
H ×4 at 0.1777 0.0021 0.5378; neighbours 1 N at 1.01 Å
H ×4 at 0.0079 0.2864 0.5953; neighbours 1 N at 1.02 Å
H ×4 at 0.1007 0.4252 0.5778; neighbours 1 N at 1.01 Å
C ×4 at 0.1353 0.3354 0.3037; neighbours 2 N at 1.32 Å, 1 S at 1.74 Å
C ×4 at 0.2803 0.6228 0.6660; neighbours 2 N at 1.32 Å, 1 S at 1.74 Å
C ×4 at 0.4345 0.7663 0.4949; neighbours 2 N at 1.32 Å, 1 S at 1.75 Å
C ×4 at 0.1506 0.2204 0.5477; neighbours 2 N at 1.32 Å, 1 S at 1.72 Å
S ×4 at 0.1329 0.5241 0.3183; neighbours 1 C at 1.74 Å, 1 Cd at 2.52 Å
S ×4 at 0.1893 0.6685 0.5861; neighbours 1 C at 1.74 Å, 1 Cd at 2.57 Å
S ×4 at 0.4273 0.6437 0.4092; neighbours 1 C at 1.75 Å, 1 Cd at 2.54 Å
S ×4 at 0.2717 0.2666 0.5038; neighbours 1 C at 1.72 Å, 1 Cd at 2.59 Å
N ×4 at 0.2221 0.2678 0.2780; neighbours 2 H at 1.02 Å, 1 C at 1.32 Å
N ×4 at 0.0484 0.2592 0.3187; neighbours 2 H at 1.01 Å, 1 C at 1.32 Å
N ×4 at 0.3275 0.4943 0.6704; neighbours 2 H at 1.01 Å, 1 C at 1.32 Å
N ×4 at 0.3014 0.7232 0.7248; neighbours 2 H at 1.01 Å, 1 C at 1.32 Å
N ×4 at 0.4825 0.7268 0.5669; neighbours 2 H at 1.01 Å, 1 C at 1.32 Å
N ×4 at 0.3947 0.8991 0.4873; neighbours 2 H at 1.01 Å, 1 C at 1.32 Å
N ×4 at 0.1253 0.0798 0.5553; neighbours 2 H at 1.01 Å, 1 C at 1.33 Å
N ×4 at 0.0808 0.3183 0.5748; neighbours 2 H at 1.01 Å, 1 C at 1.32 Å
N ×4 at 0.1413 0.9134 0.3673; neighbours 3 O at 1.25 Å
N ×4 at 0.4415 0.4648 0.2056; neighbours 3 O at 1.24–1.26 Å
O ×4 at 0.1362 0.8095 0.4190; neighbours 1 N at 1.25 Å
O ×4 at 0.2263 0.9811 0.3571; neighbours 1 N at 1.25 Å
O ×4 at 0.0593 0.9498 0.3256; neighbours 1 N at 1.26 Å
O ×4 at 0.5261 0.5331 0.1890; neighbours 1 N at 1.26 Å
O ×4 at 0.4361 0.3899 0.2725; neighbours 1 N at 1.25 Å
O ×4 at 0.3641 0.4727 0.1556; neighbours 1 N at 1.24 Å
Volume 447.5 Å³ per formula unit, formation energy -1170 kJ/mol

---

CdH2C4N4S6
Space group Pbcn (No. 60), 68 atoms in the conventional cell
Cell: a = 12.697 Å, b = 11.585 Å, c = 7.697 Å
Cd ×4 at 0.5000 0.6350 0.7500; neighbours 4 S at 2.52–2.54 Å
H ×8 at 0.1665 0.8484 0.9069; neighbours 1 N at 1.02 Å
C ×8 at 0.2470 0.6061 0.7931; neighbours 1 N at 1.31 Å, 2 S at 1.73–1.75 Å
C ×8 at 0.0895 0.6916 0.9235; neighbours 1 N at 1.32 Å, 2 S at 1.70–1.72 Å
S ×8 at 0.3379 0.5147 0.6988; neighbours 1 C at 1.73 Å, 1 Cd at 2.52 Å
S ×8 at 0.1253 0.5538 0.8635; neighbours 2 C at 1.72–1.75 Å
S ×8 at 0.9678 0.7275 0.9981; neighbours 1 C at 1.70 Å, 1 Cd at 2.54 Å
N ×8 at 0.1703 0.7609 0.8923; neighbours 1 H at 1.02 Å, 1 C at 1.32 Å, 1 N at 1.36 Å
N ×8 at 0.2588 0.7168 0.8179; neighbours 1 C at 1.31 Å, 1 N at 1.36 Å
Volume 283.0 Å³ per formula unit, formation energy 217 kJ/mol

---

NaCdH3C3O6
Space group Pcca (No. 54), 56 atoms in the conventional cell
Cell: a = 6.320 Å, b = 7.123 Å, c = 14.305 Å
Na ×4 at 0.2500 0.0000 0.7794; neighbours 6 O at 2.28–2.50 Å
Cd ×4 at 0.2500 0.5000 0.9282; neighbours 6 O at 2.29–2.31 Å
H ×4 at 0.5000 0.4427 0.2500; neighbours 1 C at 1.10 Å
H ×8 at 0.8053 0.8257 0.9261; neighbours 1 C at 1.10 Å
C ×8 at 0.1394 0.2082 0.5891; neighbours 1 H at 1.10 Å, 2 O at 1.23–1.28 Å
C ×4 at 0.5000 0.5973 0.2500; neighbours 1 H at 1.10 Å, 2 O at 1.26 Å
O ×8 at 0.9548 0.8799 0.3495; neighbours 1 C at 1.23 Å, 2 Na at 2.28–2.41 Å
O ×8 at 0.9403 0.6590 0.4597; neighbours 1 C at 1.28 Å, 2 Cd at 2.30 Å
O ×8 at 0.1042 0.6802 0.8126; neighbours 1 C at 1.26 Å, 1 Cd at 2.29 Å, 1 Na at 2.50 Å
Volume 161.0 Å³ per formula unit, formation energy -1659 kJ/mol

---

CdH2C2O4
Space group Cc (No. 9), 72 atoms in the conventional cell
Cell: a = 11.718 Å, b = 6.049 Å, c = 12.322 Å, β = 115.88 °
Cd ×4 at 0.6910 0.4870 0.5528; neighbours 6 O at 2.26–2.37 Å
Cd ×4 at 0.8129 0.0010 0.9516; neighbours 7 O at 2.25–2.57 Å
H ×4 at 0.3833 0.4399 0.7409; neighbours 1 C at 1.09 Å
H ×4 at 0.6226 0.4412 0.7713; neighbours 1 C at 1.09 Å
H ×4 at 0.5008 0.0275 0.3601; neighbours 1 C at 1.10 Å
H ×4 at 0.5546 0.9605 0.1422; neighbours 1 C at 1.10 Å
C ×4 at 0.8318 0.0961 0.7161; neighbours 1 H at 1.09 Å, 2 O at 1.25–1.27 Å
C ×4 at 0.6586 0.6104 0.7823; neighbours 1 H at 1.09 Å, 2 O at 1.25–1.27 Å
C ×4 at 0.5238 0.8675 0.4065; neighbours 1 H at 1.10 Å, 2 O at 1.24–1.28 Å
C ×4 at 0.4848 0.8318 0.0948; neighbours 1 H at 1.10 Å, 2 O at 1.25–1.27 Å
O ×4 at 0.3142 0.6795 0.6154; neighbours 1 C at 1.27 Å, 2 Cd at 2.27–2.29 Å
O ×4 at 0.6735 0.7071 0.8792; neighbours 1 C at 1.27 Å, 2 Cd at 2.31–2.37 Å
O ×4 at 0.7927 0.1838 0.7850; neighbours 1 C at 1.25 Å, 1 Cd at 2.25 Å
O ×4 at 0.6819 0.6952 0.7021; neighbours 1 C at 1.25 Å, 1 Cd at 2.27 Å
O ×4 at 0.4431 0.7728 0.4290; neighbours 1 C at 1.24 Å, 1 Cd at 2.35 Å
O ×4 at 0.5128 0.6836 0.0379; neighbours 1 C at 1.27 Å, 2 Cd at 2.26–2.38 Å
O ×4 at 0.6353 0.7935 0.4342; neighbours 1 C at 1.28 Å, 2 Cd at 2.27–2.35 Å
O ×4 at 0.3799 0.8305 0.0984; neighbours 1 C at 1.25 Å, 2 Cd at 2.31–2.57 Å
Volume 98.2 Å³ per formula unit, formation energy -957 kJ/mol

---

CdH6C2O7
Space group P-1 (No. 2), 32 atoms in the conventional cell
Cell: a = 5.980 Å, b = 6.546 Å, c = 8.414 Å, α = 74.57 °, β = 74.14 °, γ = 81.04 °
Cd ×2 at 0.5500 0.8055 0.2053; neighbours 7 O at 2.28–2.36 Å
H ×2 at 0.7803 0.4122 0.1686; neighbours 1 O at 0.98 Å
H ×2 at 0.5372 0.3961 0.1472; neighbours 1 O at 0.97 Å
H ×2 at 0.1080 0.6615 0.3196; neighbours 1 O at 0.98 Å
H ×2 at 0.2637 0.4931 0.4302; neighbours 1 O at 0.98 Å
H ×2 at 0.1034 0.1996 0.2811; neighbours 1 O at 0.97 Å
H ×2 at 0.8903 0.2641 0.4143; neighbours 1 O at 0.97 Å
C ×2 at 0.4411 0.1034 0.4519; neighbours 2 O at 1.25 Å, 1 C at 1.55 Å
C ×2 at 0.0674 0.9175 0.0590; neighbours 2 O at 1.24–1.26 Å, 1 C at 1.55 Å
O ×2 at 0.4156 0.1072 0.3077; neighbours 1 C at 1.26 Å, 1 Cd at 2.31 Å
O ×2 at 0.3798 0.2535 0.5245; neighbours 1 C at 1.25 Å, 1 Cd at 2.34 Å
O ×2 at 0.2789 0.9437 0.0372; neighbours 1 C at 1.26 Å, 2 Cd at 2.35 Å
O ×2 at 0.9578 0.7730 0.1653; neighbours 1 C at 1.24 Å, 1 Cd at 2.35 Å
O ×2 at 0.6546 0.4952 0.1179; neighbours 2 H at 0.97 Å, 1 Cd at 2.28 Å
O ×2 at 0.2203 0.6453 0.3890; neighbours 2 H at 0.98 Å, 1 Cd at 2.34 Å
O ×2 at 0.9354 0.2301 0.3032; neighbours 2 H at 0.97 Å
Volume 152.1 Å³ per formula unit, formation energy -1885 kJ/mol